# Crystal structures (computed, ±1.2 kcal/mol per atom)

CaH13B3O12
Space group P2_1/c (No. 14), 116 atoms in the conventional cell
Cell: a = 8.309 Å, b = 11.898 Å, c = 10.543 Å, β = 114.15 °
Ca ×4 at 0.6602 0.8704 0.0210; neighbours 8 O at 2.35–2.55 Å
B ×4 at 0.6661 0.1077 0.9221; neighbours 4 O at 1.46–1.48 Å
B ×4 at 0.4710 0.9633 0.7378; neighbours 4 O at 1.45–1.50 Å
B ×4 at 0.7035 0.0734 0.7051; neighbours 3 O at 1.35–1.39 Å
H ×4 at 0.6756 0.2587 0.0230; neighbours 1 O at 0.97 Å
H ×4 at 0.8213 0.0989 0.1333; neighbours 1 O at 0.97 Å
H ×4 at 0.4642 0.7940 0.7071; neighbours 1 O at 0.97 Å
H ×4 at 0.2070 0.9327 0.6494; neighbours 1 O at 0.98 Å
H ×4 at 0.7518 0.0632 0.5339; neighbours 1 O at 0.98 Å
H ×4 at 0.6608 0.6222 0.0898; neighbours 1 O at 0.98 Å
H ×4 at 0.7149 0.6150 0.9684; neighbours 1 O at 0.97 Å
H ×4 at 0.8056 0.9048 0.3065; neighbours 1 O at 0.98 Å
H ×4 at 0.9793 0.8628 0.2997; neighbours 1 O at 0.98 Å
H ×4 at 0.9896 0.8883 0.9532; neighbours 1 O at 0.97 Å
H ×4 at 0.8726 0.7880 0.8710; neighbours 1 O at 0.97 Å
H ×4 at 0.1380 0.7603 0.6794; neighbours 1 O at 0.98 Å
H ×4 at 0.9610 0.8262 0.6415; neighbours 1 O at 0.97 Å
O ×4 at 0.5914 0.2104 0.9537; neighbours 1 H at 0.97 Å, 1 B at 1.47 Å, 1 Ca at 2.41 Å
O ×4 at 0.8019 0.0573 0.0490; neighbours 1 H at 0.97 Å, 1 B at 1.48 Å, 1 Ca at 2.48 Å
O ×4 at 0.4877 0.8469 0.7825; neighbours 1 H at 0.97 Å, 1 B at 1.45 Å, 1 Ca at 2.35 Å
O ×4 at 0.2868 0.9871 0.6351; neighbours 1 H at 0.98 Å, 1 B at 1.50 Å
O ×4 at 0.7896 0.1046 0.6218; neighbours 1 H at 0.98 Å, 1 B at 1.39 Å
O ×4 at 0.7186 0.6660 0.0415; neighbours 2 H at 0.97 Å, 1 Ca at 2.47 Å
O ×4 at 0.8532 0.8465 0.2655; neighbours 2 H at 0.98 Å, 1 Ca at 2.43 Å
O ×4 at 0.8825 0.8465 0.9377; neighbours 2 H at 0.97 Å, 1 Ca at 2.36 Å
O ×4 at 0.0883 0.8318 0.6922; neighbours 2 H at 0.97 Å
O ×4 at 0.5168 0.0305 0.8636; neighbours 2 B at 1.46 Å, 2 Ca at 2.49–2.55 Å
O ×4 at 0.7460 0.1325 0.8240; neighbours 2 B at 1.35–1.47 Å
O ×4 at 0.5839 0.9890 0.6643; neighbours 2 B at 1.35–1.47 Å
Volume 237.8 Å³ per formula unit, formation energy -1164 kcal/mol

---

CrTiNbO6
Space group P4_2nm (No. 102), 18 atoms in the conventional cell
Cell: a = 4.616 Å, c = 8.938 Å
Ti ×2 at 0.0000 0.0000 0.5020; neighbours 6 O at 1.93–1.97 Å
Nb ×2 at 0.0000 0.0000 0.1659; neighbours 6 O at 1.96–2.00 Å
Cr ×2 at 0.0000 0.0000 0.8330; neighbours 6 O at 1.97–1.99 Å
O ×4 at 0.3051 0.3051 0.8343; neighbours 1 Ti at 1.97 Å, 1 Nb at 1.97 Å, 1 Cr at 1.99 Å
O ×4 at 0.3017 0.3017 0.5011; neighbours 1 Nb at 1.96 Å, 1 Ti at 1.97 Å, 1 Cr at 1.98 Å
O ×4 at 0.3060 0.3060 0.1642; neighbours 1 Ti at 1.93 Å, 1 Cr at 1.97 Å, 1 Nb at 2.00 Å
Volume 95.2 Å³ per formula unit, formation energy -593 kcal/mol


# Crystal structures (±5 kJ/mol per atom)

### VOF
Space group P2_1/c (No. 14), 12 atoms in the conventional cell
Cell: a = 5.023 Å, b = 4.860 Å, c = 5.016 Å, β = 101.68 °
V ×4 at 0.1962 0.9684 0.2942; neighbours 4 O at 2.00–2.03 Å, 3 F at 2.07–2.09 Å
O ×4 at 0.9550 0.7466 0.4905; neighbours 4 V at 2.00–2.03 Å
F ×4 at 0.5496 0.1981 0.3629; neighbours 3 V at 2.07–2.09 Å
Volume 30.0 Å³ per formula unit, formation energy -816 kJ/mol

### C2H12N2O4S
Space group P2_1/c (No. 14), 168 atoms in the conventional cell
Cell: a = 12.882 Å, b = 8.651 Å, c = 13.554 Å, β = 113.44 °
H ×4 at 0.3858 0.3847 0.2576; neighbours 1 N at 1.04 Å
H ×4 at 0.4508 0.5002 0.3635; neighbours 1 N at 1.03 Å
H ×4 at 0.3952 0.3337 0.3812; neighbours 1 N at 1.03 Å
H ×4 at 0.6149 0.1725 0.5638; neighbours 1 N at 1.03 Å
H ×4 at 0.7444 0.1562 0.5641; neighbours 1 N at 1.03 Å
H ×4 at 0.6513 0.0081 0.5244; neighbours 1 N at 1.03 Å
H ×4 at 0.7398 0.9144 0.9141; neighbours 1 N at 1.03 Å
H ×4 at 0.8521 0.0267 0.9388; neighbours 1 N at 1.03 Å
H ×4 at 0.8527 0.8455 0.8940; neighbours 1 N at 1.03 Å
H ×4 at 0.9436 0.1775 0.4056; neighbours 1 N at 1.04 Å
H ×4 at 0.9374 0.1740 0.2800; neighbours 1 N at 1.03 Å
H ×4 at 0.9722 0.0129 0.3569; neighbours 1 N at 1.03 Å
H ×4 at 0.2708 0.5306 0.3841; neighbours 1 C at 1.08 Å
H ×4 at 0.2069 0.4202 0.2643; neighbours 1 C at 1.09 Å
H ×4 at 0.2678 0.6044 0.2607; neighbours 1 C at 1.09 Å
H ×4 at 0.6149 0.3079 0.4102; neighbours 1 C at 1.09 Å
H ×4 at 0.6724 0.1424 0.3735; neighbours 1 C at 1.08 Å
H ×4 at 0.5321 0.1360 0.3675; neighbours 1 C at 1.09 Å
H ×4 at 0.6940 0.0924 0.7731; neighbours 1 C at 1.09 Å
H ×4 at 0.7081 0.9074 0.7243; neighbours 1 C at 1.09 Å
H ×4 at 0.8210 0.0435 0.7571; neighbours 1 C at 1.09 Å
H ×4 at 0.1039 0.3039 0.3945; neighbours 1 C at 1.09 Å
H ×4 at 0.1348 0.1320 0.3394; neighbours 1 C at 1.08 Å
H ×4 at 0.1470 0.1334 0.4751; neighbours 1 C at 1.09 Å
C ×4 at 0.2745 0.5007 0.3079; neighbours 3 H at 1.08 Å, 1 N at 1.48 Å
C ×4 at 0.6166 0.1824 0.4102; neighbours 3 H at 1.08 Å, 1 N at 1.48 Å
C ×4 at 0.7533 0.0005 0.7782; neighbours 3 H at 1.09 Å, 1 N at 1.48 Å
C ×4 at 0.1006 0.1783 0.3946; neighbours 3 H at 1.08 Å, 1 N at 1.48 Å
S ×4 at 0.4238 0.2546 0.5792; neighbours 4 O at 1.47–1.49 Å
S ×4 at 0.9446 0.2789 0.5929; neighbours 4 O at 1.46–1.49 Å
N ×4 at 0.3843 0.4253 0.3289; neighbours 3 H at 1.03 Å, 1 C at 1.48 Å
N ×4 at 0.6604 0.1266 0.5227; neighbours 3 H at 1.03 Å, 1 C at 1.48 Å
N ×4 at 0.8034 0.9412 0.8894; neighbours 3 H at 1.03 Å, 1 C at 1.48 Å
N ×4 at 0.9805 0.1314 0.3567; neighbours 3 H at 1.03 Å, 1 C at 1.48 Å
O ×4 at 0.3995 0.1848 0.4719; neighbours 1 S at 1.49 Å
O ×4 at 0.3541 0.1762 0.6275; neighbours 1 S at 1.47 Å
O ×4 at 0.3943 0.4209 0.5648; neighbours 1 S at 1.48 Å
O ×4 at 0.5452 0.2386 0.6468; neighbours 1 S at 1.47 Å
O ×4 at 0.0513 0.1928 0.6153; neighbours 1 S at 1.49 Å
O ×4 at 0.8854 0.2096 0.6564; neighbours 1 S at 1.48 Å
O ×4 at 0.9687 0.4420 0.6206; neighbours 1 S at 1.46 Å
O ×4 at 0.8707 0.2626 0.4770; neighbours 1 S at 1.49 Å
Volume 173.2 Å³ per formula unit, formation energy -1348 kJ/mol

### Li7Co2O6
Space group P1 (No. 1), 15 atoms in the conventional cell
Cell: a = 5.232 Å, b = 5.273 Å, c = 5.760 Å, α = 63.00 °, β = 86.91 °, γ = 81.46 °
Li ×1 at 0.1406 0.4645 0.8565; neighbours 4 O at 1.83–2.07 Å
Li ×1 at 0.1178 0.9774 0.1876; neighbours 4 O at 1.88–2.11 Å
Li ×1 at 0.5249 0.8610 0.9242; neighbours 3 O at 1.94–1.99 Å
Li ×1 at 0.5931 0.2750 0.1538; neighbours 4 O at 1.87–2.08 Å
Li ×1 at 0.9735 0.9433 0.6181; neighbours 4 O at 2.05–2.15 Å
Li ×1 at 0.8235 0.2184 0.8267; neighbours 4 O at 1.90–1.99 Å
Li ×1 at 0.8880 0.5628 0.1739; neighbours 4 O at 1.92–2.10 Å
Co ×1 at 0.6183 0.7018 0.5017; neighbours 4 O at 1.93–2.16 Å
Co ×1 at 0.3095 0.3294 0.5019; neighbours 4 O at 1.79–1.94 Å
O ×1 at 0.1883 0.0898 0.8167; neighbours 1 Co at 1.82 Å, 5 Li at 1.94–2.09 Å
O ×1 at 0.2222 0.3426 0.2000; neighbours 1 Co at 1.79 Å, 4 Li at 1.83–2.11 Å
O ×1 at 0.2465 0.6923 0.5160; neighbours 3 Li at 1.88–2.05 Å, 2 Co at 1.93–1.95 Å
O ×1 at 0.6844 0.2918 0.4929; neighbours 4 Li at 1.94–2.10 Å, 2 Co at 1.94–2.16 Å
O ×1 at 0.7632 0.5899 0.8463; neighbours 6 Li at 1.95–2.15 Å, 1 Co at 1.96 Å
O ×1 at 0.7435 0.9283 0.1578; neighbours 5 Li at 1.87–2.04 Å, 1 Co at 1.93 Å
Volume 140.0 Å³ per formula unit, formation energy -2586 kJ/mol

### YIr2
Space group Fd-3m (No. 227), 24 atoms in the conventional cell, origin choice 2
Cell: a = 7.507 Å
Y ×8 at 0.1250 0.6250 0.6250; neighbours 12 Ir at 3.11 Å, 4 Y at 3.25 Å
Ir ×16 at 0.7500 0.0000 0.2500; neighbours 6 Ir at 2.65 Å, 6 Y at 3.11 Å
Volume 52.9 Å³ per formula unit, formation energy -226 kJ/mol
Same arrangement of atoms: ZrMn2, Be2Cu, HoPt2, LuRh2